Crystal structures (computed, from a machine-learned potential, ±0.03 eV per atom)

### SiO2
Space group Cm (No. 8), 48 atoms in the conventional cell
Cell: a = 10.069 Å, b = 8.654 Å, c = 8.662 Å, β = 90.12 °
Si ×4 at 0.6262 0.3223 0.0887
Si ×4 at 0.6393 0.1790 0.4104
Si ×4 at 0.3627 0.3221 0.9139
Si ×4 at 0.3722 0.1791 0.5871
O ×4 at 0.5157 0.7096 0.9578
O ×4 at 0.3407 0.7152 0.7345
O ×4 at 0.5183 0.7818 0.5246
O ×2 at 0.3632 0.0000 0.6353
O ×4 at 0.5962 0.7853 0.2354
O ×4 at 0.2700 0.2144 0.0186
O ×2 at 0.1210 0.0000 0.1424
O ×2 at 0.6793 0.0000 0.4260
O ×2 at 0.8248 0.0000 0.9457
O ×4 at 0.2648 0.2153 0.4543
Volume 47.2 Å³ per formula unit, formation energy -9.50 eV per formula unit

### SiO2
Space group I-4 (No. 82), 24 atoms in the conventional cell
Cell: a = 8.683 Å, c = 4.968 Å
Si ×8 at 0.6750 0.1781 0.2187
O ×8 at 0.7390 0.2991 0.4357
O ×8 at 0.7944 0.4936 0.8271
Volume 46.8 Å³ per formula unit, formation energy -9.50 eV per formula unit